Mixtures of solids and their lowest-energy products at 0 K (computed, from a machine-learned potential)

2 ErF3 + 3 Sm = 2 Er + 3 SmF2   -128 ± 20 kJ/mol
2 In2Te3 + 3 Pb = In4Te3 + 3 PbTe   -58 ± 50 kJ/mol
Yb2O3 + Hf: no products of lower energy found
PbTe + Sn: no products of lower energy found
3 PbO + 2 Tm = 3 Pb + Tm2O3   -1248 ± 15 kJ/mol
CrF3 + In: no products of lower energy found
NiCl2 + BCl3: no products of lower energy found
GaCl3 + Ce = Ga + CeCl3   -537 ± 10 kJ/mol
IrF4 + CeF4: no products of lower energy found
3 ZnCl2 + 2 Tm = 3 Zn + 2 TmCl3   -746 ± 20 kJ/mol

ErFe2 polymorphs (±1.9 kJ/mol)

1) P6_3/mmc, 47.8 Å³ per formula unit, energy above the lowest 4.9 kJ/mol; a = 5.137 Å, c = 8.369 Å
   Er (0.333, 0.667, 0.437): 12 Fe at 3.01 Å, 4 Er at 3.14 Å
   Fe (0.000, 0.000, 0.500): 6 Fe at 2.56 Å, 6 Er at 3.01 Å
   Fe (0.834, 0.166, 0.250): 6 Fe at 2.55–2.58 Å, 6 Er at 3.01 Å

2) Fd-3m, 47.6 Å³ per formula unit, energy above the lowest 0.0 kJ/mol; a = 7.248 Å; origin choice 2
   Er (0.375, 0.875, 0.875): 12 Fe at 3.01 Å, 4 Er at 3.14 Å
   Fe (0.500, 0.750, 0.250): 6 Fe at 2.56 Å, 6 Er at 3.01 Å

ErGa3 polymorphs (±3 kJ/mol)

A) P6_3/mmc, 73.6 Å³ per formula unit, relative energy 4.0 kJ/mol; a = 6.131 Å, c = 4.524 Å
   Er (0.667, 0.333, 0.250): 12 Ga at 2.98–3.07 Å, 8 Er at 4.20–4.52 Å
   Ga (0.301, 0.150, 0.750): 6 Ga at 2.77 Å, 4 Er at 2.98–3.07 Å

B) Pm-3m, 73.4 Å³ per formula unit, relative energy 0.0 kJ/mol; a = 4.186 Å
   Er (0.000, 0.000, 0.000): 12 Ga at 2.96 Å, 6 Er at 4.19 Å
   Ga (0.500, 0.000, 0.500): 8 Ga at 2.96 Å, 4 Er at 2.96 Å

Er3Mn3Ga2Ge polymorphs (±7 meV/atom)

1) P-6, 176.6 Å³ per formula unit, energy above the lowest 0 meV/atom; a = 6.992 Å, c = 4.172 Å
   Er (0.580, 0.580, 0.500): 3 Ga at 2.94–2.96 Å, 2 Ge at 2.96 Å, 6 Mn at 3.17–3.30 Å, 6 Er at 3.63–4.17 Å
   Mn (0.239, 0.237, 0.000): 3 Ga at 2.67–2.73 Å, 1 Ge at 2.72 Å, 2 Mn at 2.88 Å, 6 Er at 3.17–3.30 Å
   Ga (0.333, 0.667, 0.000): 3 Mn at 2.73 Å, 6 Er at 2.96 Å
   Ga (0.000, 0.000, 0.500): 6 Mn at 2.67 Å, 3 Er at 2.94 Å
   Ge (0.667, 0.333, 0.000): 3 Mn at 2.72 Å, 6 Er at 2.96 Å
2) P-62m, 177.9 Å³ per formula unit, energy above the lowest 43 meV/atom; a = 7.070 Å, c = 4.109 Å
   Er (0.000, 0.415, 0.000): 1 Ge at 2.93 Å, 4 Ga at 2.96 Å, 6 Mn at 3.19–3.27 Å, 6 Er at 3.69–4.11 Å
   Mn (0.000, 0.760, 0.500): 2 Ge at 2.67 Å, 2 Ga at 2.75 Å, 2 Mn at 2.94 Å, 6 Er at 3.19–3.27 Å
   Ga (0.333, 0.667, 0.500): 3 Mn at 2.75 Å, 6 Er at 2.96 Å
   Ge (0.000, 0.000, 0.000): 6 Mn at 2.67 Å, 3 Er at 2.93 Å

ErNiGa polymorphs (±1.9 kJ/mol)

A) Pnma, 51.9 Å³ per formula unit, relative energy 0.0 kJ/mol
   Er: 6 Ni at 2.80–3.33 Å, 6 Ga at 2.97–3.09 Å, 6 Er at 3.46–4.24 Å
   Ga: 4 Ni at 2.49–2.61 Å, 6 Er at 2.97–3.09 Å
   Ni: 4 Ga at 2.49–2.61 Å, 6 Er at 2.80–3.33 Å

B) C2/m, 52.4 Å³ per formula unit, relative energy 12.9 kJ/mol
   Er: 6 Ni at 2.82–3.43 Å, 6 Ga at 2.99–3.12 Å, 6 Er at 3.35–4.16 Å
   Ga: 3 Ni at 2.45–2.57 Å, 1 Ga at 2.75 Å, 6 Er at 2.99–3.12 Å
   Ni: 3 Ga at 2.45–2.57 Å, 1 Ni at 2.48 Å, 6 Er at 2.82–3.43 Å

Isostructural ErZGa, Z = Co, Rh and Ir, Pnma (No. 62) (±5 kJ/mol per atom)

compound: ErCoGa, ErRhGa, ErIrGa
a (Å): 6.663, 6.695, 6.727
b (Å): 4.159, 4.231, 4.273
c (Å): 7.428, 7.686, 7.639
Z–Ga distance (Å): 2.50, 2.57, 2.56
energy of formation (kJ/mol): -156, -276, -269

Relaxed crystal structures (±1.2 kcal/mol per atom)

### Er2Mn3Ga
Space group P6_3/mmc (No. 194), 12 atoms in the conventional cell
Cell: a = 5.404 Å, c = 8.775 Å
Er ×4; neighbours 9 Mn at 3.14–3.16 Å, 3 Ga at 3.17 Å, 4 Er at 3.28–3.31 Å
Mn ×6; neighbours 4 Mn at 2.65–2.75 Å, 2 Ga at 2.71 Å, 6 Er at 3.14–3.16 Å
Ga ×2; neighbours 6 Mn at 2.71 Å, 6 Er at 3.17 Å
Volume 111.0 Å³ per formula unit, formation energy -35 kcal/mol
Same arrangement of atoms: Na2LiAu3, Zr2CrFe3, Hf2V3Ge, Mg2Cu3Si

---

### ErMnGa
Space group P-62m (No. 189), 9 atoms in the conventional cell
Cell: a = 7.017 Å, c = 4.209 Å
Er ×3; neighbours 5 Ga at 2.96 Å, 6 Mn at 3.18–3.32 Å, 6 Er at 3.63–4.21 Å
Mn ×3; neighbours 4 Ga at 2.69–2.74 Å, 2 Mn at 2.89 Å, 6 Er at 3.18–3.32 Å
Ga ×2; neighbours 3 Mn at 2.74 Å, 6 Er at 2.97 Å
Ga ×1; neighbours 6 Mn at 2.69 Å, 3 Er at 2.96 Å
Volume 59.8 Å³ per formula unit, formation energy -32 kcal/mol
Same arrangement of atoms: TmAgSn, ScCuGe, DyAgSi, LuAgSi

---

### ErMnGa
Space group Amm2 (No. 38), 18 atoms in the conventional cell
Cell: a = 3.946 Å, b = 12.445 Å, c = 7.188 Å
Er ×4; neighbours 5 Ga at 2.93–3.21 Å, 6 Mn at 2.94–3.22 Å, 6 Er at 3.76–3.95 Å
Er ×2; neighbours 5 Ga at 2.91–3.27 Å, 6 Mn at 2.92–3.20 Å, 6 Er at 3.76–3.95 Å
Mn ×4; neighbours 2 Ga at 2.70 Å, 1 Mn at 2.79 Å, 6 Er at 2.92–2.95 Å
Mn ×2; neighbours 4 Ga at 2.64–3.10 Å, 2 Mn at 2.79 Å, 6 Er at 3.20–3.22 Å
Ga ×2; neighbours 2 Mn at 2.64 Å, 4 Ga at 2.70 Å, 3 Er at 2.91–2.93 Å
Ga ×4; neighbours 3 Mn at 2.70–3.10 Å, 2 Ga at 2.70 Å, 6 Er at 3.11–3.27 Å
Volume 58.8 Å³ per formula unit, formation energy -20 kcal/mol

---

### Er3Ni6Ga2
Space group Im-3m (No. 229), 44 atoms in the conventional cell
Cell: a = 8.796 Å
Er ×12; neighbours 8 Ni at 2.75–2.99 Å, 4 Ga at 3.13 Å, 5 Er at 3.60–3.70 Å
Ga ×8; neighbours 6 Ni at 2.45 Å, 6 Er at 3.13 Å
Ni ×24; neighbours 2 Ga at 2.45 Å, 6 Ni at 2.54–2.87 Å, 4 Er at 2.75–2.99 Å
Volume 170.2 Å³ per formula unit, formation energy -150 kcal/mol
Same arrangement of atoms: Er3Ni6Si2, Er3Ni6Al2, Nd3Ni6Si2, Tb3Ni6Al2

---

### ErNiGa
Space group C2/m (No. 12), 12 atoms in the conventional cell
Cell: a = 9.654 Å, b = 4.156 Å, c = 6.737 Å, β = 129.16 °
Er ×4; neighbours 6 Ni at 2.82–3.43 Å, 6 Ga at 2.99–3.12 Å, 6 Er at 3.35–4.16 Å
Ga ×4; neighbours 3 Ni at 2.45–2.57 Å, 1 Ga at 2.75 Å, 6 Er at 2.99–3.12 Å
Ni ×4; neighbours 3 Ga at 2.45–2.57 Å, 1 Ni at 2.48 Å, 6 Er at 2.82–3.43 Å
Volume 52.4 Å³ per formula unit, formation energy -46 kcal/mol

---

### Er6Ni2Ga
Space group Immm (No. 71), 36 atoms in the conventional cell
Cell: a = 9.101 Å, b = 9.334 Å, c = 9.841 Å
Er ×8; neighbours 2 Ni at 2.73–3.15 Å, 2 Ga at 2.97–3.16 Å, 12 Er at 3.41–4.68 Å
Er ×8; neighbours 3 Ni at 2.69–2.85 Å, 1 Ga at 3.25 Å, 10 Er at 3.41–3.64 Å
Er ×8; neighbours 3 Ni at 2.86–3.01 Å, 2 Ga at 3.08–3.57 Å, 10 Er at 3.39–3.95 Å
Ga ×2; neighbours 8 Er at 2.97–3.08 Å
Ga ×2; neighbours 12 Er at 3.16–3.57 Å
Ni ×4; neighbours 8 Er at 2.73–3.01 Å, 1 Ni at 2.85 Å
Ni ×4; neighbours 1 Ni at 2.40 Å, 8 Er at 2.69–3.15 Å
Volume 209.0 Å³ per formula unit, formation energy -80 kcal/mol

Er2Mn3Ga polymorphs (±7 meV/atom)

a) P6_3/mmc, 111.0 Å³ per formula unit, relative energy 0 meV/atom
   Er: 9 Mn at 3.14–3.16 Å, 3 Ga at 3.17 Å, 4 Er at 3.28–3.31 Å
   Mn: 4 Mn at 2.65–2.75 Å, 2 Ga at 2.71 Å, 6 Er at 3.14–3.16 Å
   Ga: 6 Mn at 2.71 Å, 6 Er at 3.17 Å

b) R-3m, 111.9 Å³ per formula unit, relative energy 8 meV/atom
   Er: 9 Mn at 3.17 Å, 3 Ga at 3.18 Å, 4 Er at 3.28–3.32 Å
   Mn: 2 Ga at 2.70 Å, 4 Mn at 2.71 Å, 6 Er at 3.17 Å
   Ga: 6 Mn at 2.70 Å, 6 Er at 3.18 Å